Relaxed crystal structures (computed, machine-learned potential, ±1.2 kcal/mol per atom)

Mg6TiZn
Space group Amm2 (No. 38), 16 atoms in the conventional cell
Cell: a = 4.871 Å, b = 6.192 Å, c = 10.883 Å
Mg ×4; neighbours 1 Zn at 2.94 Å, 8 Mg at 3.00–3.19 Å, 2 Ti at 3.03 Å
Mg ×2; neighbours 10 Mg at 3.01–3.16 Å, 2 Zn at 3.10 Å
Mg ×4; neighbours 8 Mg at 3.02–3.17 Å, 2 Ti at 3.04–3.22 Å, 2 Zn at 3.06 Å
Mg ×2; neighbours 10 Mg at 3.01–3.16 Å, 2 Ti at 3.10 Å
Ti ×2; neighbours 2 Zn at 2.89 Å, 10 Mg at 3.03–3.22 Å
Zn ×2; neighbours 2 Ti at 2.89 Å, 8 Mg at 2.94–3.10 Å
Volume 164.1 Å³ per formula unit, formation energy 14 kcal/mol

Cu3BiSe2IO8
Space group Pmmn (No. 59), 30 atoms in the conventional cell
Cell: a = 6.391 Å, b = 9.694 Å, c = 7.320 Å
Cu ×2; neighbours 4 O at 1.96 Å, 2 I at 3.21 Å
Cu ×4; neighbours 4 O at 1.95–1.96 Å, 2 I at 3.16 Å
Bi ×2; neighbours 8 O at 2.22–2.91 Å
Se ×4; neighbours 3 O at 1.68–1.71 Å
I ×2; neighbours 6 Cu at 3.16–3.21 Å
O ×8; neighbours 1 Se at 1.71 Å, 1 Cu at 1.96 Å, 1 Bi at 2.46 Å
O ×4; neighbours 3 Cu at 1.95–1.96 Å, 1 Bi at 2.22 Å
O ×4; neighbours 1 Se at 1.68 Å, 1 Cu at 1.96 Å, 1 Bi at 2.91 Å
Volume 226.8 Å³ per formula unit, formation energy -324 kcal/mol

Cs2CuPrI6
Space group Fm-3m (No. 225), 40 atoms in the conventional cell
Cell: a = 11.825 Å
Cs ×8; neighbours 12 I at 4.18 Å
Pr ×4; neighbours 6 I at 3.07 Å
Cu ×4; neighbours 6 I at 2.85 Å
I ×24; neighbours 1 Cu at 2.85 Å, 1 Pr at 3.07 Å, 4 Cs at 4.18 Å
Volume 413.4 Å³ per formula unit, formation energy -328 kcal/mol

MoWS4
Space group P3m1 (No. 156), 12 atoms in the conventional cell
Cell: a = 3.148 Å, c = 33.044 Å
Mo ×1; neighbours 6 S at 2.40 Å
Mo ×1; neighbours 6 S at 2.40 Å
W ×1; neighbours 6 S at 2.40 Å
W ×1; neighbours 6 S at 2.40 Å
S ×1; neighbours 3 W at 2.40 Å
S ×1; neighbours 3 W at 2.40 Å
S ×1; neighbours 3 Mo at 2.40 Å
S ×1; neighbours 3 Mo at 2.40 Å
S ×1; neighbours 3 Mo at 2.40 Å
S ×1; neighbours 3 Mo at 2.40 Å
S ×1; neighbours 3 W at 2.40 Å
S ×1; neighbours 3 W at 2.40 Å
Volume 141.8 Å³ per formula unit, formation energy -126 kcal/mol

Mg14CBi
Space group P1 (No. 1), 16 atoms in the conventional cell
Cell: a = 6.161 Å, b = 6.464 Å, c = 9.816 Å, α = 81.92 °, β = 83.86 °, γ = 72.11 °
Mg ×1; neighbours 12 Mg at 3.05–3.26 Å
Mg ×1; neighbours 12 Mg at 3.08–3.34 Å
Mg ×1; neighbours 1 C at 2.16 Å, 8 Mg at 3.04–3.33 Å, 2 Bi at 3.10–3.21 Å
Mg ×1; neighbours 12 Mg at 3.08–3.26 Å
Mg ×1; neighbours 1 C at 2.15 Å, 8 Mg at 3.03–3.39 Å, 2 Bi at 3.19–3.28 Å
Mg ×1; neighbours 12 Mg at 3.07–3.24 Å
Mg ×1; neighbours 10 Mg at 3.12–3.39 Å, 1 Bi at 3.19 Å
Mg ×1; neighbours 10 Mg at 3.05–3.37 Å, 1 Bi at 3.09 Å
Mg ×1; neighbours 10 Mg at 3.08–3.27 Å, 1 Bi at 3.25 Å
Mg ×1; neighbours 10 Mg at 3.06–3.33 Å, 1 Bi at 3.14 Å
Mg ×1; neighbours 1 C at 2.17 Å, 10 Mg at 3.04–3.34 Å, 1 Bi at 3.36 Å
Mg ×1; neighbours 1 C at 2.17 Å, 10 Mg at 3.03–3.35 Å, 1 Bi at 3.37 Å
Mg ×1; neighbours 11 Mg at 3.07–3.25 Å, 1 Bi at 3.29 Å
Mg ×1; neighbours 11 Mg at 3.08–3.26 Å
Bi ×1; neighbours 1 C at 2.46 Å, 11 Mg at 3.09–3.37 Å
C ×1; neighbours 4 Mg at 2.15–2.17 Å, 1 Bi at 2.46 Å
Volume 367.5 Å³ per formula unit, formation energy 58 kcal/mol

Eu3Ga2
Space group C2/c (No. 15), 20 atoms in the conventional cell
Cell: a = 8.636 Å, b = 8.418 Å, c = 8.557 Å, β = 108.29 °
Eu ×8; neighbours 6 Ga at 3.17–3.54 Å, 10 Eu at 3.42–4.95 Å
Eu ×4; neighbours 6 Ga at 3.36–3.53 Å, 8 Eu at 3.42–4.12 Å
Ga ×8; neighbours 1 Ga at 2.56 Å, 9 Eu at 3.17–3.54 Å
Volume 147.7 Å³ per formula unit, formation energy -47 kcal/mol

Mg14YSb
Space group Amm2 (No. 38), 32 atoms in the conventional cell
Cell: a = 10.494 Å, b = 6.275 Å, c = 11.279 Å
Y ×2; neighbours 2 Sb at 3.14 Å, 10 Mg at 3.21–3.28 Å
Mg ×2; neighbours 12 Mg at 3.14–3.23 Å
Mg ×2; neighbours 12 Mg at 3.14–3.26 Å
Mg ×4; neighbours 8 Mg at 3.08–3.27 Å, 2 Sb at 3.16–3.29 Å, 2 Y at 3.21–3.24 Å
Mg ×4; neighbours 12 Mg at 3.11–3.26 Å
Mg ×8; neighbours 10 Mg at 3.12–3.27 Å, 1 Sb at 3.27 Å, 1 Y at 3.28 Å
Mg ×4; neighbours 11 Mg at 3.14–3.24 Å, 1 Y at 3.26 Å
Mg ×4; neighbours 11 Mg at 3.14–3.25 Å, 1 Sb at 3.22 Å
Sb ×2; neighbours 2 Y at 3.14 Å, 10 Mg at 3.16–3.29 Å
Volume 371.4 Å³ per formula unit, formation energy -29 kcal/mol

Mg2W3O8
Space group P6_3mc (No. 186), 26 atoms in the conventional cell
Cell: a = 5.755 Å, c = 10.327 Å
Mg ×2; neighbours 6 O at 2.06–2.19 Å
Mg ×2; neighbours 4 O at 1.88 Å
W ×6; neighbours 6 O at 2.00–2.08 Å, 2 W at 2.60 Å
O ×6; neighbours 2 W at 2.00 Å, 1 Mg at 2.06 Å
O ×6; neighbours 2 Mg at 1.89–2.19 Å, 2 W at 2.02 Å
O ×2; neighbours 3 W at 2.08 Å
O ×2; neighbours 1 Mg at 1.88 Å, 3 W at 2.07 Å
Volume 148.1 Å³ per formula unit, formation energy -711 kcal/mol

---

Relaxed crystal structures (±4 kJ/mol per atom)

### PrErS3
Space group P2_1/m (No. 11), 40 atoms in the conventional cell
Cell: a = 10.899 Å, b = 3.937 Å, c = 21.349 Å, β = 101.39 °
Pr ×2 at 0.6955 0.7500 0.2671; neighbours 8 S at 2.86–3.47 Å
Pr ×2 at 0.0887 0.7500 0.3631; neighbours 8 S at 2.80–3.31 Å
Pr ×2 at 0.3066 0.7500 0.2331; neighbours 8 S at 2.87–2.94 Å
Pr ×2 at 0.2010 0.7500 0.0378; neighbours 8 S at 2.86–3.09 Å
Er ×2 at 0.4462 0.7500 0.9162; neighbours 6 S at 2.59–2.77 Å
Er ×2 at 0.0316 0.7500 0.8518; neighbours 6 S at 2.63–2.78 Å
Er ×2 at 0.1791 0.7500 0.5458; neighbours 7 S at 2.70–2.89 Å
Er ×2 at 0.5243 0.7500 0.5889; neighbours 7 S at 2.70–2.89 Å
S ×2 at 0.9153 0.7500 0.5376; neighbours 3 Er at 2.72–2.85 Å, 2 Pr at 2.90 Å
S ×2 at 0.7945 0.7500 0.8649; neighbours 1 Er at 2.65 Å, 4 Pr at 2.86–2.92 Å
S ×2 at 0.2552 0.7500 0.8219; neighbours 2 Er at 2.59–2.64 Å, 2 Pr at 2.86 Å
S ×2 at 0.3614 0.7500 0.4642; neighbours 4 Er at 2.70–2.89 Å, 1 Pr at 3.31 Å
S ×2 at 0.4955 0.7500 0.7204; neighbours 1 Er at 2.89 Å, 4 Pr at 2.91–2.94 Å
S ×2 at 0.7508 0.7500 0.6742; neighbours 1 Er at 2.76 Å, 4 Pr at 2.85–2.94 Å
S ×2 at 0.1257 0.7500 0.6638; neighbours 1 Er at 2.70 Å, 4 Pr at 2.95–3.02 Å
S ×2 at 0.6448 0.7500 0.0139; neighbours 3 Er at 2.69–2.77 Å, 2 Pr at 2.94 Å
S ×2 at 0.9422 0.7500 0.0549; neighbours 2 Er at 2.78 Å, 3 Pr at 2.91–3.00 Å
S ×2 at 0.0362 0.7500 0.2293; neighbours 2 Er at 2.63 Å, 2 Pr at 2.80–2.93 Å
S ×2 at 0.4523 0.7500 0.1352; neighbours 2 Er at 2.60 Å, 3 Pr at 2.87–3.47 Å
S ×2 at 0.6569 0.7500 0.4006; neighbours 4 Er at 2.75–2.83 Å, 1 Pr at 2.96 Å
Volume 112.2 Å³ per formula unit, formation energy -1171 kJ/mol

### Na4Cr3UO14
Space group P-1 (No. 2), 44 atoms in the conventional cell
Cell: a = 7.084 Å, b = 8.399 Å, c = 11.502 Å, α = 80.45 °, β = 79.14 °, γ = 69.91 °
Na ×2 at 0.7816 0.5381 0.7849; neighbours 7 O at 2.33–2.56 Å
Na ×2 at 0.0430 0.9072 0.6788; neighbours 7 O at 2.38–2.98 Å
Na ×2 at 0.6506 0.1505 0.9577; neighbours 6 O at 2.33–2.69 Å
Na ×2 at 0.7318 0.7809 0.4848; neighbours 7 O at 2.33–2.98 Å
U ×2 at 0.3172 0.3820 0.7654; neighbours 7 O at 1.80–2.39 Å
Cr ×2 at 0.5189 0.9192 0.7407; neighbours 4 O at 1.62–1.70 Å
Cr ×2 at 0.9783 0.7366 0.9561; neighbours 4 O at 1.62–1.69 Å
Cr ×2 at 0.2541 0.6641 0.4756; neighbours 4 O at 1.62–1.69 Å
O ×2 at 0.2446 0.2691 0.9672; neighbours 1 Cr at 1.67 Å, 1 U at 2.39 Å, 1 Na at 2.69 Å
O ×2 at 0.7689 0.4953 0.5760; neighbours 1 Cr at 1.62 Å, 2 Na at 2.40–2.51 Å
O ×2 at 0.9480 0.4005 0.1486; neighbours 1 Cr at 1.69 Å, 1 U at 2.32 Å, 2 Na at 2.42–2.98 Å
O ×2 at 0.4623 0.7829 0.8472; neighbours 1 Cr at 1.62 Å, 2 Na at 2.33–2.56 Å
O ×2 at 0.9365 0.1661 0.5519; neighbours 1 Cr at 1.63 Å, 3 Na at 2.38–2.79 Å
O ×2 at 0.1243 0.3291 0.7126; neighbours 1 U at 1.80 Å, 2 Na at 2.50–2.54 Å
O ×2 at 0.7517 0.8278 0.6766; neighbours 1 Cr at 1.65 Å, 3 Na at 2.34–2.50 Å
O ×2 at 0.5264 0.3027 0.5889; neighbours 1 Cr at 1.69 Å, 1 U at 2.32 Å, 1 Na at 2.49 Å
O ×2 at 0.2521 0.6279 0.6236; neighbours 1 Cr at 1.68 Å, 1 U at 2.38 Å, 1 Na at 2.42 Å
O ×2 at 0.1447 0.6829 0.0463; neighbours 1 Cr at 1.62 Å, 2 Na at 2.33–2.45 Å
O ×2 at 0.5061 0.0951 0.8000; neighbours 1 Cr at 1.70 Å, 1 U at 2.33 Å, 1 Na at 2.42 Å
O ×2 at 0.3628 0.9667 0.6423; neighbours 1 Cr at 1.64 Å, 3 Na at 2.33–2.98 Å
O ×2 at 0.5161 0.4254 0.8185; neighbours 1 U at 1.80 Å, 2 Na at 2.33–2.58 Å
O ×2 at 0.0471 0.0717 0.1100; neighbours 1 Cr at 1.63 Å, 2 Na at 2.40 Å
Volume 313.7 Å³ per formula unit, formation energy -4615 kJ/mol

### FeP2O7
Space group P2_1/c (No. 14), 40 atoms in the conventional cell
Cell: a = 6.826 Å, b = 7.665 Å, c = 9.312 Å, β = 110.86 °
Fe ×4 at 0.2258 0.2647 0.0052; neighbours 6 O at 1.82–2.06 Å
P ×4 at 0.0408 0.8993 0.3028; neighbours 4 O at 1.49–1.59 Å
P ×4 at 0.5665 0.5262 0.2051; neighbours 4 O at 1.50–1.60 Å
O ×4 at 0.0335 0.0779 0.3715; neighbours 1 P at 1.52 Å, 1 Fe at 1.89 Å
O ×4 at 0.3895 0.0868 0.1307; neighbours 1 P at 1.52 Å, 1 Fe at 1.88 Å
O ×4 at 0.7321 0.3779 0.2063; neighbours 2 P at 1.59 Å
O ×4 at 0.4264 0.1697 0.4025; neighbours 1 P at 1.50 Å, 1 Fe at 1.99 Å
O ×4 at 0.0044 0.2476 0.6084; neighbours 1 P at 1.49 Å, 1 Fe at 2.06 Å
O ×4 at 0.8907 0.9088 0.1326; neighbours 1 P at 1.55 Å, 1 Fe at 1.82 Å
O ×4 at 0.6445 0.9319 0.3450; neighbours 1 P at 1.53 Å, 1 Fe at 1.87 Å
Volume 113.8 Å³ per formula unit, formation energy -1943 kJ/mol

### Sc3NbSiS5O24
Space group P1 (No. 1), 102 atoms in the conventional cell
Cell: a = 8.649 Å, b = 8.654 Å, c = 22.686 Å, α = 90.24 °, β = 90.02 °, γ = 119.94 °
Sc: neighbours 6 O at 1.88–2.22 Å
Nb: neighbours 6 O at 1.77–2.12 Å
Si: neighbours 4 O at 1.56–1.75 Å
S: neighbours 4 O at 1.44–1.53 Å
O: neighbours 0 to 1 Si at 1.56–1.75 Å, 0 to 1 Sc at 1.88–2.22 Å, 0 to 1 S at 1.44–1.53 Å, 0 to 1 Nb at 1.77–2.12 Å
Volume 490.4 Å³ per formula unit, formation energy -7827 kJ/mol